Bi2O3 with oxides of the alkali metals (computed, from a machine-learned potential, ±6 kJ/mol)

| element | reaction | reaction energy per formula unit formed (kJ/mol) | change in volume (%) |
| --- | --- | --- | --- |
| Li | Li2O + Bi2O3 → 2 LiBiO2 | −26 | 7.9 |
| Na | Na2O + Bi2O3 → 2 NaBiO2 | −69 | −0.9 |
| K | K2O + Bi2O3 → 2 KBiO2 | −106 | 1.6 |
| Rb | Rb2O + Bi2O3 → 2 RbBiO2 | −109 | 4.5 |
| Cs | Cs2O + Bi2O3 → 2 CsBiO2 | −100 | 5.6 |

---

Ag2O with oxides of group 13 (±1.5 kcal/mol)

| element | reaction | energy per formula unit of product (kcal/mol) | change in volume (%) |
| --- | --- | --- | --- |
| B | B2O3 + Ag2O → 2 AgBO2 | -4 | -0.7 |
| Al | Al2O3 + Ag2O → 2 AgAlO2 | -4 | -8.6 |
| Ga | Ga2O3 + Ag2O → 2 AgGaO2 | -5 | -9.9 |
| In | In2O3 + Ag2O → 2 AgInO2 | -3 | -1.1 |
| Tl | Tl2O3 + Ag2O → 2 TlAgO2 | -1 | 1.4 |

---

Ag2O with oxides of the 3d metals (±6 kJ/mol)

| element | reaction | energy per formula unit of product (kJ/mol) | change in volume (%) |
| --- | --- | --- | --- |
| Sc | Sc2O3 + Ag2O ⟶ 2 AgScO2 | -14 | -2.3 |
| Cr | Cr2O3 + Ag2O ⟶ 2 AgCrO2 | -39 | -6.4 |
| Fe | Fe2O3 + Ag2O ⟶ 2 AgFeO2 | -14 | -4.7 |